Relaxed crystal structures (calculated, from a machine-learned potential, ±0.07 eV per atom)

### Na2ScTa3Si4S2O24
Space group P1 (No. 1), 108 atoms in the conventional cell
Cell: a = 8.742 Å, b = 8.757 Å, c = 22.399 Å, α = 89.27 °, β = 89.75 °, γ = 60.25 °
Na: neighbours 6 O at 2.23–3.01 Å
Sc: neighbours 6 O at 1.94–2.30 Å
Ta: neighbours 6 O at 1.82–2.29 Å
Si: neighbours 4 O at 1.56–1.69 Å
S: neighbours 4 O at 1.43–1.51 Å
O: neighbours 0 to 1 Si at 1.56–1.69 Å, 0 to 1 Ta at 1.82–2.29 Å, 0 to 1 S at 1.43–1.51 Å, 0 to 1 Na at 2.23–3.01 Å, 0 to 1 Sc at 1.94–2.30 Å
Volume 496.2 Å³ per formula unit, formation energy -99.24 eV per formula unit

---

### Ca2SiO4
Space group Pna2_1 (No. 33), 84 atoms in the conventional cell
Cell: a = 20.220 Å, b = 9.217 Å, c = 5.509 Å
Ca ×4 at 0.2194 0.5746 0.2334; neighbours 8 O at 2.24–3.14 Å
Ca ×4 at 0.9435 0.0599 0.7868; neighbours 7 O at 2.22–3.00 Å
Ca ×4 at 0.1106 0.4228 0.7668; neighbours 7 O at 2.24–2.83 Å
Ca ×4 at 0.6642 0.7036 0.7325; neighbours 8 O at 2.35–2.78 Å
Ca ×4 at 0.8299 0.7920 0.7561; neighbours 8 O at 2.31–2.88 Å
Ca ×4 at 0.5029 0.1996 0.2945; neighbours 8 O at 2.36–2.62 Å
Si ×4 at 0.0721 0.5900 0.2590; neighbours 4 O at 1.61–1.65 Å
Si ×4 at 0.4041 0.5890 0.2903; neighbours 4 O at 1.60–1.65 Å
Si ×4 at 0.7583 0.0802 0.7397; neighbours 4 O at 1.61–1.64 Å
O ×4 at 0.4232 0.6609 0.0306; neighbours 1 Si at 1.62 Å, 4 Ca at 2.36–2.83 Å
O ×4 at 0.9232 0.7966 0.5044; neighbours 1 Si at 1.63 Å, 4 Ca at 2.34–2.91 Å
O ×4 at 0.1136 0.4455 0.3392; neighbours 1 Si at 1.63 Å, 4 Ca at 2.37–2.62 Å
O ×4 at 0.2494 0.2967 0.5307; neighbours 1 Si at 1.63 Å, 4 Ca at 2.35–3.10 Å
O ×4 at 0.2798 0.8654 0.4863; neighbours 1 Si at 1.64 Å, 4 Ca at 2.31–2.78 Å
O ×4 at 0.9499 0.0570 0.3302; neighbours 1 Si at 1.65 Å, 5 Ca at 2.42–3.00 Å
O ×4 at 0.8922 0.3533 0.5077; neighbours 1 Si at 1.65 Å, 4 Ca at 2.35–2.66 Å
O ×4 at 0.4229 0.2131 0.9694; neighbours 1 Si at 1.62 Å, 3 Ca at 2.36–2.42 Å
O ×4 at 0.6725 0.4539 0.8089; neighbours 1 Si at 1.60 Å, 3 Ca at 2.24–2.88 Å
O ×4 at 0.9973 0.5502 0.1839; neighbours 1 Si at 1.61 Å, 3 Ca at 2.24–2.55 Å
O ×4 at 0.8341 0.0517 0.8121; neighbours 1 Si at 1.61 Å, 3 Ca at 2.22–2.71 Å
O ×4 at 0.7204 0.9296 0.6631; neighbours 1 Si at 1.64 Å, 5 Ca at 2.37–3.14 Å
Volume 85.6 Å³ per formula unit, formation energy -24.00 eV per formula unit

---

### Cr3N4
Space group Pnma (No. 62), 28 atoms in the conventional cell
Cell: a = 9.218 Å, b = 2.817 Å, c = 9.612 Å
Cr ×4 at 0.4235 0.7500 0.8817; neighbours 6 N at 1.92–2.13 Å
Cr ×4 at 0.3972 0.7500 0.4004; neighbours 6 N at 1.87–2.11 Å
Cr ×4 at 0.2943 0.7500 0.1446; neighbours 6 N at 1.97–2.05 Å
N ×4 at 0.2341 0.7500 0.7972; neighbours 5 Cr at 1.93–2.11 Å
N ×4 at 0.1314 0.7500 0.5204; neighbours 5 Cr at 1.97–2.13 Å
N ×4 at 0.9949 0.7500 0.2699; neighbours 4 Cr at 1.87–2.02 Å
N ×4 at 0.6039 0.7500 0.4640; neighbours 4 Cr at 1.92–2.04 Å
Volume 62.4 Å³ per formula unit, formation energy -1.05 eV per formula unit

---

### CaAcAu2
Space group Fm-3m (No. 225), 16 atoms in the conventional cell
Cell: a = 7.478 Å
Ca ×4 at 0.5000 0.5000 0.0000; neighbours 8 Au at 3.24 Å, 6 Ac at 3.74 Å
Ac ×4 at 0.0000 0.5000 0.0000; neighbours 8 Au at 3.24 Å, 6 Ca at 3.74 Å, 12 Ac at 5.29 Å
Au ×8 at 0.7500 0.2500 0.2500; neighbours 4 Ac at 3.24 Å, 4 Ca at 3.24 Å
Volume 104.5 Å³ per formula unit, formation energy -2.75 eV per formula unit
Same arrangement of atoms: CeAu2Tl, NdAu2Ga

---

### K3P
Space group P6_3/mmc (No. 194), 8 atoms in the conventional cell
Cell: a = 5.647 Å, c = 9.995 Å
K ×4 at 0.3333 0.6667 0.5799; neighbours 4 P at 3.30–3.68 Å, 10 K at 3.40–4.64 Å
K ×2 at 0.0000 0.0000 0.7500; neighbours 3 P at 3.26 Å, 14 K at 3.68–5.00 Å
P ×2 at 0.6667 0.3333 0.7500; neighbours 11 K at 3.26–3.68 Å
Volume 138.0 Å³ per formula unit, formation energy -1.21 eV per formula unit
Same arrangement of atoms: Rb3As

---

### Mg14YNb
Space group P-6m2 (No. 187), 16 atoms in the conventional cell
Cell: a = 6.438 Å, c = 10.133 Å
Y ×1 at 0.0000 0.0000 0.0000; neighbours 12 Mg at 3.21 Å
Mg ×3 at 0.0118 0.5059 0.0000; neighbours 10 Mg at 3.10–3.33 Å, 2 Y at 3.22 Å
Mg ×3 at 0.9971 0.4985 0.5000; neighbours 10 Mg at 3.07–3.25 Å, 2 Nb at 3.22 Å
Mg ×6 at 0.1627 0.8373 0.2618; neighbours 1 Nb at 3.02 Å, 10 Mg at 3.07–3.30 Å, 1 Y at 3.21 Å
Mg ×2 at 0.6667 0.3333 0.2402; neighbours 12 Mg at 3.10–3.23 Å
Nb ×1 at 0.0000 0.0000 0.5000; neighbours 12 Mg at 3.02–3.22 Å
Volume 363.7 Å³ per formula unit, formation energy 1.42 eV per formula unit
Same arrangement of atoms: Mg14VCu, CaMg14Co, LiMg14Ce, RbLiMg14

---

### Y6MnSi2S14
Space group P3 (No. 143), 23 atoms in the conventional cell
Cell: a = 9.819 Å, c = 5.579 Å
Y ×3 at 0.8729 0.2309 0.2489; neighbours 8 S at 2.75–3.07 Å
Y ×3 at 0.1272 0.7698 0.7545; neighbours 8 S at 2.73–3.02 Å
Mn ×1 at 0.0000 0.0000 0.4829; neighbours 6 S at 2.55–2.57 Å
Si ×1 at 0.6667 0.3333 0.8349; neighbours 4 S at 2.08–2.13 Å
Si ×1 at 0.3333 0.6667 0.3425; neighbours 4 S at 2.09–2.13 Å
S ×1 at 0.6667 0.3333 0.4617; neighbours 1 Si at 2.08 Å, 3 Y at 2.93 Å
S ×1 at 0.3333 0.6667 0.9686; neighbours 1 Si at 2.09 Å, 3 Y at 2.93 Å
S ×3 at 0.9085 0.1610 0.7237; neighbours 1 Mn at 2.55 Å, 4 Y at 2.73–3.07 Å
S ×3 at 0.0893 0.8369 0.2376; neighbours 1 Mn at 2.57 Å, 4 Y at 2.75–3.02 Å
S ×3 at 0.5856 0.1064 0.9857; neighbours 1 Si at 2.13 Å, 3 Y at 2.76–2.92 Å
S ×3 at 0.4147 0.8939 0.4913; neighbours 1 Si at 2.13 Å, 3 Y at 2.77–2.94 Å
Volume 465.8 Å³ per formula unit, formation energy -44.46 eV per formula unit
Same arrangement of atoms: CoLa6Si2S14, CdLa6Si2S14, MgY6Si2S14, ZnLa6Si2S14

---

### B
Space group Pc (No. 7), 50 atoms in the conventional cell
Cell: a = 5.017 Å, b = 8.294 Å, c = 10.162 Å, β = 119.42 °
B ×2 at 0.9330 0.6547 0.5960; neighbours 6 B at 1.77–1.87 Å
B ×2 at 0.9962 0.4590 0.8344; neighbours 6 B at 1.68–1.86 Å
B ×2 at 0.3323 0.1700 0.9906; neighbours 7 B at 1.66–1.83 Å
B ×2 at 0.6994 0.4333 0.3411; neighbours 6 B at 1.77–1.89 Å
B ×2 at 0.3362 0.4858 0.5021; neighbours 6 B at 1.66–1.81 Å
B ×2 at 0.8605 0.6753 0.0143; neighbours 6 B at 1.62–1.80 Å
B ×2 at 0.1485 0.6656 0.4968; neighbours 7 B at 1.66–1.83 Å
B ×2 at 0.4736 0.7394 0.6719; neighbours 5 B at 1.70–2.01 Å
B ×2 at 0.7472 0.6475 0.3948; neighbours 6 B at 1.76–1.96 Å
B ×2 at 0.1694 0.0419 0.8318; neighbours 6 B at 1.68–1.87 Å
B ×2 at 0.2552 0.8411 0.9092; neighbours 6 B at 1.75–1.80 Å
B ×2 at 0.0619 0.6653 0.9092; neighbours 6 B at 1.75–1.84 Å
B ×2 at 0.5353 0.8473 0.3933; neighbours 6 B at 1.74–1.96 Å
B ×2 at 0.2558 0.3461 0.6121; neighbours 6 B at 1.74–1.94 Å
B ×2 at 0.6645 0.4999 0.9998; neighbours 6 B at 1.66–1.81 Å
B ×2 at 0.8288 0.9580 0.1728; neighbours 6 B at 1.68–1.84 Å
B ×2 at 0.0115 0.4540 0.6730; neighbours 6 B at 1.68–1.85 Å
B ×2 at 0.8326 0.9913 0.5018; neighbours 6 B at 1.67–1.81 Å
B ×2 at 0.1656 0.0072 0.5033; neighbours 6 B at 1.67–1.81 Å
B ×2 at 0.4869 0.9401 0.8426; neighbours 6 B at 1.76–1.84 Å
B ×2 at 0.7475 0.8348 0.5999; neighbours 7 B at 1.77–2.01 Å
B ×2 at 0.4653 0.1495 0.6114; neighbours 6 B at 1.73–1.94 Å
B ×2 at 0.5137 0.0571 0.1684; neighbours 7 B at 1.70–1.86 Å
B ×2 at 0.3129 0.4459 0.1653; neighbours 7 B at 1.72–1.89 Å
B ×2 at 0.6666 0.8318 0.0141; neighbours 6 B at 1.62–1.80 Å
Volume 7.4 Å³ per formula unit, formation energy 0.14 eV per formula unit